Crystal structures (calculated, from a machine-learned potential, ±5 kJ/mol per atom)

### LaHoS3
Space group P2_1/m (No. 11), 40 atoms in the conventional cell
Cell: a = 11.007 Å, b = 4.001 Å, c = 21.558 Å, β = 101.41 °
La ×2 at 0.6977 0.7500 0.7663
La ×2 at 0.0903 0.7500 0.8648
La ×2 at 0.3085 0.7500 0.7339
La ×2 at 0.2008 0.7500 0.5366
Ho ×2 at 0.4465 0.7500 0.4159
Ho ×2 at 0.0292 0.7500 0.3506
Ho ×2 at 0.1801 0.7500 0.0462
Ho ×2 at 0.5235 0.7500 0.0882
S ×2 at 0.9146 0.7500 0.0355
S ×2 at 0.7939 0.7500 0.3648
S ×2 at 0.2538 0.7500 0.3237
S ×2 at 0.3626 0.7500 0.9644
S ×2 at 0.4935 0.7500 0.2194
S ×2 at 0.7487 0.7500 0.1730
S ×2 at 0.1247 0.7500 0.1629
S ×2 at 0.6426 0.7500 0.5141
S ×2 at 0.9422 0.7500 0.5565
S ×2 at 0.0354 0.7500 0.7294
S ×2 at 0.4551 0.7500 0.6352
S ×2 at 0.6567 0.7500 0.9015
Volume 116.3 Å³ per formula unit, formation energy -1190 kJ/mol

### LaHo3S6
Space group P2_1/m (No. 11), 20 atoms in the conventional cell
Cell: a = 10.973 Å, b = 3.994 Å, c = 11.294 Å, β = 108.55 °
La ×2 at 0.5518 0.7500 0.6962
Ho ×2 at 0.1806 0.7500 0.5036
Ho ×2 at 0.9443 0.7500 0.8321
Ho ×2 at 0.6624 0.7500 0.0874
S ×2 at 0.9780 0.7500 0.6102
S ×2 at 0.3024 0.7500 0.7527
S ×2 at 0.8942 0.7500 0.0563
S ×2 at 0.4173 0.7500 0.0920
S ×2 at 0.2307 0.7500 0.2716
S ×2 at 0.6209 0.7500 0.4626
Volume 234.6 Å³ per formula unit, formation energy -2356 kJ/mol

### La4Ho11S22
Space group C2/m (No. 12), 74 atoms in the conventional cell
Cell: a = 38.996 Å, b = 3.971 Å, c = 11.324 Å, β = 91.92 °
La ×4 at 0.1044 0.0000 0.0119
La ×4 at 0.3671 0.0000 0.3507
Ho ×4 at 0.2978 0.5000 0.0572
Ho ×4 at 0.4620 0.0000 0.2725
Ho ×4 at 0.1587 0.5000 0.3000
Ho ×4 at 0.2634 0.0000 0.3508
Ho ×4 at 0.0698 0.0000 0.3594
Ho ×2 at 0.5000 0.5000 0.0000
S ×4 at 0.0873 0.0000 0.7525
S ×4 at 0.1895 0.0000 0.6917
S ×4 at 0.2797 0.0000 0.5892
S ×4 at 0.4427 0.0000 0.4933
S ×4 at 0.1355 0.0000 0.4508
S ×4 at 0.0932 0.5000 0.2118
S ×4 at 0.4536 0.0000 0.0319
S ×4 at 0.3500 0.0000 0.0918
S ×4 at 0.1693 0.0000 0.1523
S ×4 at 0.0077 0.0000 0.2410
S ×4 at 0.2553 0.0000 0.1182
Volume 876.2 Å³ per formula unit, formation energy -8734 kJ/mol

### LiHo3
Space group P6_3/mmc (No. 194), 8 atoms in the conventional cell
Cell: a = 6.851 Å, c = 5.513 Å
Li ×2 at 0.3333 0.6667 0.7500
Ho ×6 at 0.1677 0.3354 0.2500
Volume 112.0 Å³ per formula unit, formation energy 72 kJ/mol